## Crystal structures (computed, ±5 kJ/mol per atom)

### Ba2Si3Ge5O18
Space group P-6 (No. 174), 28 atoms in the conventional cell
Cell: a = 6.655 Å, c = 9.717 Å
Ba ×2 at 0.6667 0.3333 0.2537
Si ×3 at 0.2513 0.3745 0.5000
Ge ×2 at 0.0000 0.0000 0.2577
Ge ×3 at 0.1152 0.3583 0.0000
O ×6 at 0.2349 0.2340 0.3626
O ×6 at 0.9747 0.2179 0.8512
O ×3 at 0.0763 0.4807 0.5000
O ×3 at 0.4137 0.4653 0.0000
Volume 372.7 Å³ per formula unit, formation energy -7123 kJ/mol

### MgIn2
Space group R32 (No. 155), 18 atoms in the conventional cell
Cell: a = 5.664 Å, c = 15.484 Å
Mg ×6 at 0.0000 0.0000 0.3302
In ×9 at 0.6613 0.9946 0.1667
In ×3 at 0.0000 0.0000 0.0000
Volume 71.7 Å³ per formula unit, formation energy -12 kJ/mol

### NaCaCdYF8
Space group I-4m2 (No. 119), 24 atoms in the conventional cell
Cell: a = 5.391 Å, c = 10.717 Å
Na ×2 at 0.0000 0.5000 0.2500
Ca ×2 at 0.0000 0.0000 0.5000
Y ×2 at 0.0000 0.5000 0.7500
Cd ×2 at 0.5000 0.5000 0.5000
F ×16 at 0.2606 0.2418 0.3746
Volume 155.7 Å³ per formula unit, formation energy -4255 kJ/mol

### Mg23La6P
Space group Fm-3m (No. 225), 120 atoms in the conventional cell
Cell: a = 14.548 Å
La ×24 at 0.0000 0.5000 0.2979
Mg ×32 at 0.1715 0.6715 0.3285
Mg ×32 at 0.3782 0.8782 0.1218
Mg ×24 at 0.2500 0.7500 0.5000
Mg ×4 at 0.0000 0.5000 0.0000
P ×4 at 0.0000 0.0000 0.0000
Volume 769.8 Å³ per formula unit, formation energy -713 kJ/mol

### Ca3Ta2N4
Space group P2_1/c (No. 14), 36 atoms in the conventional cell
Cell: a = 6.274 Å, b = 10.128 Å, c = 11.337 Å, β = 122.35 °
Ca ×4 at 0.3016 0.8651 0.9342
Ca ×4 at 0.0143 0.1702 0.9222
Ca ×4 at 0.1489 0.5142 0.8975
Ta ×4 at 0.4666 0.5208 0.2249
Ta ×4 at 0.7122 0.7692 0.2549
N ×4 at 0.3670 0.6785 0.1124
N ×4 at 0.2296 0.3627 0.0817
N ×4 at 0.8186 0.5591 0.3454
N ×4 at 0.3073 0.4228 0.3500
Volume 152.2 Å³ per formula unit, formation energy -735 kJ/mol

### Li5BiO5
Space group C2/m (No. 12), 22 atoms in the conventional cell
Cell: a = 9.776 Å, b = 4.168 Å, c = 5.911 Å, β = 109.46 °
Li ×4 at 0.2117 0.0000 0.3426
Li ×2 at 0.5000 0.0000 0.5000
Li ×4 at 0.3114 0.5000 0.1399
Bi ×2 at 0.5000 0.0000 0.0000
O ×4 at 0.3515 0.0000 0.1781
O ×2 at 0.5000 0.5000 0.0000
O ×4 at 0.1635 0.5000 0.3249
Volume 113.5 Å³ per formula unit, formation energy -1928 kJ/mol

## Crystal structure (±0.05 eV/atom)

### Ba2Ge
Space group Pnma (No. 62), 12 atoms in the conventional cell
Cell: a = 8.363 Å, b = 5.407 Å, c = 10.074 Å
Ba ×4 at 0.3498 0.2500 0.4169; neighbours 4 Ge at 3.30–3.38 Å, 10 Ba at 3.90–5.37 Å
Ba ×4 at 0.0176 0.7500 0.3255; neighbours 5 Ge at 3.37–4.04 Å, 10 Ba at 3.90–4.45 Å
Ge ×4 at 0.7492 0.7500 0.9006; neighbours 9 Ba at 3.30–4.04 Å
Volume 113.9 Å³ per formula unit, formation energy -0.585 eV/atom

## Ba8Ge43 polymorphs (±30 kJ/mol)

a) R32, 1199.5 Å³ per formula unit, relative energy 0.3 kJ/mol; a = 15.004 Å, c = 18.457 Å
   Ba: 20 Ge at 3.30–4.12 Å, 0 to 2 Ba at 5.31 Å
   Ge: 3 to 4 Ge at 2.43–2.62 Å, 3 to 4 Ba at 3.30–4.12 Å
b) Ia-3d, 1199.8 Å³ per formula unit, relative energy 0.0 kJ/mol; a = 21.252 Å

## Na3GeCPO7 polymorphs (±2 kcal/mol)

a) P-1, 176.0 Å³ per formula unit, energy above the lowest 2.4 kcal/mol; a = 5.460 Å, b = 7.208 Å, c = 8.992 Å, α = 89.5 °, β = 84.7 °, γ = 87.5 °
   Na: 5 O at 2.21–2.88 Å
   Ge: 3 O at 1.93–1.95 Å
   P: 4 O at 1.50–1.59 Å
   C: 3 O at 1.26–1.34 Å
   O: 0 to 1 C at 1.26–1.34 Å, 1 to 3 Na at 2.21–2.88 Å, 0 to 1 Ge at 1.93–1.95 Å, 0 to 1 P at 1.50–1.59 Å

b) P1, 167.1 Å³ per formula unit, energy above the lowest 0.0 kcal/mol; a = 5.329 Å, b = 6.794 Å, c = 9.298 Å, α = 88.2 °, β = 83.9 °, γ = 87.2 °
   Na: 5 to 7 O at 2.26–3.04 Å
   Ge: 3 O at 1.87–1.98 Å
   P: 4 O at 1.51–1.57 Å
   C: 3 O at 1.25–1.33 Å
   O: 0 to 1 C at 1.25–1.33 Å, 1 to 4 Na at 2.26–3.04 Å, 0 to 1 P at 1.51–1.57 Å, 0 to 1 Ge at 1.87–1.98 Å